Relaxed crystal structure (computed, from a machine-learned potential, ±3 kJ/mol per atom)

### Gd3TiS6
Space group Pnnm (No. 58), 40 atoms in the conventional cell
Cell: a = 13.364 Å, b = 16.031 Å, c = 3.789 Å
Gd ×4 at 0.3202 0.6491 0.0000; neighbours 7 S at 2.72–2.85 Å
Gd ×4 at 0.7585 0.6002 0.0000; neighbours 9 S at 2.78–3.65 Å
Gd ×4 at 0.5500 0.7818 0.0000; neighbours 8 S at 2.80–2.92 Å
Ti ×2 at 0.0000 0.0000 0.0000; neighbours 6 S at 2.47–2.51 Å
Ti ×2 at 0.0000 0.5000 0.0000; neighbours 6 S at 2.36–2.53 Å
S ×4 at 0.5230 0.6011 0.0000; neighbours 2 Ti at 2.51 Å, 3 Gd at 2.82–3.15 Å
S ×4 at 0.1874 0.7880 0.0000; neighbours 5 Gd at 2.78–2.87 Å
S ×4 at 0.1023 0.2543 0.0000; neighbours 5 Gd at 2.74–2.98 Å
S ×4 at 0.1238 0.6050 0.0000; neighbours 1 Ti at 2.36 Å, 4 Gd at 2.72–3.65 Å
S ×4 at 0.4135 0.9239 0.0000; neighbours 2 Ti at 2.53 Å, 3 Gd at 2.83–2.92 Å
S ×4 at 0.1834 0.0207 0.0000; neighbours 1 Ti at 2.47 Å, 4 Gd at 2.80–2.89 Å
Volume 202.9 Å³ per formula unit, formation energy -2107 kJ/mol